# Crystal structures (computed, ±5 kJ/mol per atom)

Mg3Si4
Space group P1 (No. 1), 14 atoms in the conventional cell
Cell: a = 5.895 Å, b = 7.061 Å, c = 7.526 Å, α = 112.13 °, β = 110.67 °, γ = 93.53 °
Mg ×1 at 0.7388 0.4927 0.0607; neighbours 6 Si at 2.76–3.02 Å, 5 Mg at 2.95–3.46 Å
Mg ×1 at 0.3349 0.7855 0.0675; neighbours 5 Si at 2.77–3.01 Å, 3 Mg at 3.24–3.33 Å
Mg ×1 at 0.7416 0.2922 0.3814; neighbours 7 Si at 2.66–3.03 Å, 4 Mg at 3.07–3.22 Å
Mg ×1 at 0.7310 0.6630 0.7570; neighbours 6 Si at 2.64–3.09 Å, 4 Mg at 2.95–3.47 Å
Mg ×1 at 0.9198 0.9438 0.5217; neighbours 7 Si at 2.69–3.14 Å, 4 Mg at 3.12–3.49 Å
Mg ×1 at 0.1792 0.2176 0.0678; neighbours 6 Si at 2.62–3.10 Å, 4 Mg at 3.19–3.49 Å
Si ×1 at 0.2828 0.4540 0.6902; neighbours 3 Si at 2.37–2.41 Å, 4 Mg at 2.73–3.03 Å
Si ×1 at 0.9032 0.9393 0.1538; neighbours 2 Si at 2.46–2.50 Å, 6 Mg at 2.64–3.01 Å
Si ×1 at 0.5103 0.6250 0.3614; neighbours 2 Si at 2.41 Å, 6 Mg at 2.69–2.92 Å
Si ×1 at 0.1437 0.5939 0.4332; neighbours 3 Si at 2.40–2.42 Å, 4 Mg at 2.76–3.10 Å
Si ×1 at 0.3218 0.1564 0.4286; neighbours 3 Si at 2.35–2.50 Å, 4 Mg at 2.75–3.14 Å
Si ×1 at 0.4254 0.9288 0.5917; neighbours 4 Si at 2.35–2.41 Å, 3 Mg at 2.85–3.14 Å
Si ×1 at 0.9605 0.3441 0.7765; neighbours 1 Si at 2.39 Å, 5 Mg at 2.62–2.80 Å
Si ×1 at 0.5607 0.0639 0.9621; neighbours 2 Si at 2.38–2.46 Å, 5 Mg at 2.70–3.09 Å
Volume 132.3 Å³ per formula unit, formation energy 50 kJ/mol

CaNiMnP2O9
Space group Pnma (No. 62), 56 atoms in the conventional cell
Cell: a = 14.017 Å, b = 6.308 Å, c = 7.240 Å
Ca ×4 at 0.2816 0.7500 0.3850; neighbours 7 O at 2.25–2.88 Å
Mn ×4 at 0.3808 0.7500 0.8463; neighbours 6 O at 1.72–2.11 Å
Ni ×4 at 0.5000 0.5000 0.5000; neighbours 6 O at 2.03–2.05 Å
P ×4 at 0.4391 0.2500 0.8595; neighbours 4 O at 1.50–1.55 Å
P ×4 at 0.1944 0.7500 0.8998; neighbours 4 O at 1.51–1.57 Å
O ×8 at 0.8663 0.0523 0.0973; neighbours 1 P at 1.51 Å, 1 Ni at 2.03 Å, 1 Ca at 2.25 Å
O ×4 at 0.9937 0.2500 0.8221; neighbours 1 P at 1.52 Å, 2 Ni at 2.04 Å
O ×4 at 0.4402 0.7500 0.6379; neighbours 1 Mn at 1.72 Å, 2 Ni at 2.05 Å, 1 Ca at 2.88 Å
O ×4 at 0.2597 0.7500 0.7229; neighbours 1 P at 1.57 Å, 1 Mn at 1.92 Å, 1 Ca at 2.47 Å
O ×8 at 0.8696 0.4416 0.6336; neighbours 1 P at 1.55 Å, 1 Mn at 1.96 Å, 1 Ca at 2.44 Å
O ×4 at 0.7734 0.7500 0.4502; neighbours 1 P at 1.55 Å, 1 Mn at 2.11 Å, 1 Ca at 2.43 Å
O ×4 at 0.9950 0.7500 0.5232; neighbours 1 P at 1.50 Å, 1 Mn at 1.86 Å
Volume 160.0 Å³ per formula unit, formation energy -3299 kJ/mol

SrCoNdRuO6
Space group P-1 (No. 2), 20 atoms in the conventional cell
Cell: a = 5.510 Å, b = 5.597 Å, c = 7.749 Å, α = 89.81 °, β = 89.99 °, γ = 89.68 °
Sr ×2 at 0.5089 0.9582 0.7508; neighbours 10 O at 2.45–3.12 Å
Nd ×2 at 0.9909 0.4510 0.7498; neighbours 12 O at 2.35–3.33 Å
Co ×1 at 0.5000 0.5000 0.0000; neighbours 6 O at 2.04–2.09 Å
Co ×1 at 0.0000 0.0000 0.5000; neighbours 6 O at 2.02–2.09 Å
Ru ×1 at 0.5000 0.5000 0.5000; neighbours 6 O at 1.94–1.97 Å
Ru ×1 at 0.0000 0.0000 0.0000; neighbours 6 O at 1.94–1.97 Å
O ×2 at 0.2107 0.3041 0.4582; neighbours 1 Ru at 1.97 Å, 1 Co at 2.09 Å, 2 Nd at 2.38–2.69 Å, 1 Sr at 2.67 Å
O ×2 at 0.1915 0.2907 0.0418; neighbours 1 Ru at 1.97 Å, 1 Co at 2.09 Å, 2 Nd at 2.39–2.67 Å, 1 Sr at 2.69 Å
O ×2 at 0.5867 0.4934 0.2555; neighbours 1 Ru at 1.95 Å, 1 Co at 2.04 Å, 2 Nd at 2.35–3.20 Å, 2 Sr at 2.59–3.11 Å
O ×2 at 0.9303 0.9710 0.2449; neighbours 1 Ru at 1.94 Å, 1 Co at 2.02 Å, 2 Nd at 2.40–3.27 Å, 2 Sr at 2.45–3.12 Å
O ×2 at 0.7116 0.2270 0.5415; neighbours 1 Ru at 1.94 Å, 1 Co at 2.06 Å, 2 Sr at 2.48–2.78 Å, 2 Nd at 2.57–3.32 Å
O ×2 at 0.2755 0.7878 0.0388; neighbours 1 Ru at 1.95 Å, 1 Co at 2.05 Å, 2 Sr at 2.48–2.75 Å, 2 Nd at 2.58–3.33 Å
Volume 119.5 Å³ per formula unit, formation energy -2206 kJ/mol

ReCNCl3O2
Space group P-1 (No. 2), 32 atoms in the conventional cell
Cell: a = 5.358 Å, b = 6.575 Å, c = 19.199 Å, α = 90.83 °, β = 97.71 °, γ = 112.56 °
Re ×2 at 0.0723 0.3653 0.6709; neighbours 1 N at 1.64 Å, 4 Cl at 2.28–2.45 Å, 1 O at 2.60 Å
Re ×2 at 0.5402 0.1321 0.8291; neighbours 1 N at 1.64 Å, 4 Cl at 2.28–2.45 Å, 1 O at 2.62 Å
C ×2 at 0.5248 0.9120 0.5921; neighbours 2 O at 1.15–1.17 Å
C ×2 at 0.5217 0.5895 0.9099; neighbours 2 O at 1.15–1.17 Å
N ×2 at 0.3729 0.5651 0.6959; neighbours 1 Re at 1.64 Å
N ×2 at 0.6288 0.9328 0.8036; neighbours 1 Re at 1.64 Å
Cl ×2 at 0.8524 0.5491 0.6049; neighbours 1 Re at 2.28 Å
Cl ×2 at 0.2094 0.9468 0.8946; neighbours 1 Re at 2.28 Å
Cl ×2 at 0.8418 0.4271 0.7664; neighbours 2 Re at 2.45 Å
Cl ×2 at 0.1588 0.0718 0.7340; neighbours 2 Re at 2.45 Å
Cl ×2 at 0.1370 0.2093 0.5717; neighbours 1 Re at 2.28 Å
Cl ×2 at 0.8481 0.2851 0.9283; neighbours 1 Re at 2.28 Å
O ×2 at 0.4404 0.7983 0.5410; neighbours 1 C at 1.15 Å
O ×2 at 0.6166 0.7036 0.9606; neighbours 1 C at 1.15 Å
O ×2 at 0.4255 0.4747 0.8580; neighbours 1 C at 1.17 Å, 1 Re at 2.62 Å
O ×2 at 0.6091 0.0260 0.6443; neighbours 1 C at 1.17 Å, 1 Re at 2.60 Å
Volume 154.3 Å³ per formula unit, formation energy -585 kJ/mol

NdPt2B
Space group P6_222 (No. 180), 12 atoms in the conventional cell
Cell: a = 5.416 Å, c = 7.836 Å
Nd ×3 at 0.0000 0.5000 0.6667; neighbours 4 B at 3.01 Å, 10 Pt at 3.05–3.28 Å, 4 Nd at 3.76 Å
B ×3 at 0.5000 0.5000 0.8333; neighbours 4 Pt at 2.10 Å, 4 Nd at 3.01 Å
Pt ×6 at 0.1501 0.3002 0.0000; neighbours 2 B at 2.10 Å, 5 Pt at 2.82–3.29 Å, 5 Nd at 3.05–3.28 Å
Volume 66.3 Å³ per formula unit, formation energy -353 kJ/mol
Same arrangement of atoms: CePt2B, LaPt2B, YPt2B

Mg14CdVO16
Space group P4/mmm (No. 123), 32 atoms in the conventional cell
Cell: a = 8.473 Å, c = 4.243 Å
Mg ×2 at 0.5000 0.0000 0.0000; neighbours 6 O at 2.00–2.12 Å
Mg ×4 at 0.5000 0.7508 0.5000; neighbours 6 O at 2.11 Å
Mg ×4 at 0.0000 0.7449 0.5000; neighbours 6 O at 2.08–2.16 Å
Mg ×4 at 0.7482 0.7482 0.0000; neighbours 6 O at 2.10–2.14 Å
V ×1 at 0.5000 0.5000 0.0000; neighbours 6 O at 2.12 Å
Cd ×1 at 0.0000 0.0000 0.0000; neighbours 6 O at 2.12–2.24 Å
O ×4 at 0.7520 0.5000 0.0000; neighbours 5 Mg at 2.10–2.12 Å, 1 V at 2.13 Å
O ×4 at 0.7360 0.0000 0.0000; neighbours 5 Mg at 2.00–2.14 Å, 1 Cd at 2.24 Å
O ×4 at 0.7501 0.7501 0.5000; neighbours 6 Mg at 2.12 Å
O ×1 at 0.5000 0.5000 0.5000; neighbours 2 V at 2.12 Å, 4 Mg at 2.13 Å
O ×2 at 0.5000 0.0000 0.5000; neighbours 6 Mg at 2.08–2.12 Å
O ×1 at 0.0000 0.0000 0.5000; neighbours 2 Cd at 2.12 Å, 4 Mg at 2.16 Å
Volume 304.6 Å³ per formula unit, formation energy -9001 kJ/mol
Same arrangement of atoms: CaMg14YO16, SrMg14FeO16, CaMg14CdO16, Mg14FeTiO16